## Mixtures of solids and their lowest-energy products at 0 K (calculated)

Dy2Te3 + Bi: no products of lower energy found
DyCl3 + CoCl2: no products of lower energy found
Dy2Se3 + Na → DySe + NaDySe2   -27 ± 5 kcal/mol
2 Yb2S3 + Ru → RuS2 + 4 YbS   -17 ± 9 kcal/mol
XeF4 + 4 Rb → Xe + 4 RbF   -470 ± 4 kcal/mol
2 K2S + 3 ZrS2 → K2ZrS4 + 2 KZrS2   -25 ± 8 kcal/mol

* * *

PdO + 2 Rb → Pd + Rb2O   -50 ± 1.8 kcal/mol
HoF3 + CeF4: no products of lower energy found
ZnO + MnO: no products of lower energy found
5 PdCl2 + 2 Nb → 5 Pd + 2 NbCl5   -172 ± 8 kcal/mol
3 VCl5 + 5 Nd → 3 V + 5 NdCl3   -810 ± 10 kcal/mol
BI3 + AgI: no products of lower energy found
Lu2Te3 + Cr2Te3: no products of lower energy found
3 FeSe + 2 Nd → 3 Fe + Nd2Se3   -214 ± 7 kcal/mol
LiBr + Gd: no products of lower energy found
EuF3 + PtF4: no products of lower energy found